Crystal structures of LiMg14Al (calculated, from a machine-learned potential, ±2 kcal/mol)

A) Amm2, 351.2 Å³ per formula unit, relative energy 0.0 kcal/mol; a = 10.209 Å, b = 6.319 Å, c = 10.889 Å
   Li: 10 Mg at 3.07–3.19 Å
   Mg: 8 to 12 Mg at 3.09–3.20 Å, 0 to 2 Li at 3.07–3.19 Å, 0 to 2 Al at 3.06–3.16 Å
   Al: 10 Mg at 3.06–3.16 Å

B) P-6m2, 351.3 Å³ per formula unit, relative energy 0.6 kcal/mol; a = 6.302 Å, c = 10.214 Å
   Li: 12 Mg at 3.15 Å
   Mg: 10 to 12 Mg at 3.11–3.19 Å, 0 to 2 Al at 3.10–3.15 Å, 0 to 2 Li at 3.15 Å
   Al: 12 Mg at 3.10–3.15 Å

* * *

Crystal structures of LiMg14B

1) P-6m2, 336.4 Å³ per formula unit, energy above the lowest 7.7 kcal/mol
   Li: 12 Mg at 3.12–3.15 Å
   Mg: 10 to 12 Mg at 2.99–3.23 Å, 0 to 2 Li at 3.12–3.15 Å
2) Amm2, 338.3 Å³ per formula unit, energy above the lowest 0.0 kcal/mol
   Li: 10 Mg at 2.74–3.31 Å
   Mg: 10 to 12 Mg at 2.93–3.45 Å, 0 to 1 B at 2.48–2.64 Å, 0 to 2 Li at 2.74–3.31 Å
   B: 6 Mg at 2.48–2.64 Å

* * *

Crystal structures of LiMg14BO16 (±20 kJ/mol)

a) Pmm2, 291.3 Å³ per formula unit, relative energy 0.0 kJ/mol
   Li: 4 O at 2.08–2.11 Å
   Mg: 6 O at 1.98–2.31 Å
   B: 3 O at 1.39–1.45 Å
   O: 4 to 6 Mg at 1.98–2.31 Å, 0 to 2 Li at 2.08–2.11 Å, 0 to 1 B at 1.39–1.45 Å
b) Cm, 294.3 Å³ per formula unit, relative energy 4.3 kJ/mol
   Li: 6 O at 2.08–2.27 Å
   Mg: 6 O at 1.95–2.53 Å
   B: 3 O at 1.38–1.40 Å
   O: 4 to 6 Mg at 1.95–2.53 Å, 0 to 2 Li at 2.08–2.27 Å, 0 to 1 B at 1.38–1.40 Å